Relaxed crystal structures (calculated, from a machine-learned potential, ±0.03 eV/atom)

Cs2Hg3Ge2S8
Space group P-1 (No. 2), 15 atoms in the conventional cell
Cell: a = 6.555 Å, b = 7.768 Å, c = 8.990 Å, α = 107.92 °, β = 92.17 °, γ = 108.08 °
Cs ×2 at 0.6084 0.4575 0.2458; neighbours 11 S at 3.52–4.33 Å
Hg ×2 at 0.8114 0.0713 0.3858; neighbours 4 S at 2.41–2.96 Å
Hg ×1 at 0.0000 0.0000 0.0000; neighbours 2 S at 2.34 Å
Ge ×2 at 0.2358 0.8350 0.2359; neighbours 4 S at 2.21–2.24 Å
S ×2 at 0.4458 0.1378 0.8475; neighbours 1 Ge at 2.21 Å, 1 Hg at 2.41 Å, 3 Cs at 3.57–4.33 Å
S ×2 at 0.1691 0.6471 0.3823; neighbours 1 Ge at 2.21 Å, 1 Hg at 2.48 Å, 3 Cs at 3.52–4.00 Å
S ×2 at 0.9995 0.2964 0.9887; neighbours 1 Ge at 2.24 Å, 1 Hg at 2.34 Å, 3 Cs at 3.76–4.15 Å
S ×2 at 0.2177 0.1195 0.3729; neighbours 1 Ge at 2.22 Å, 2 Hg at 2.58–2.96 Å, 2 Cs at 3.56–3.78 Å
Volume 409.5 Å³ per formula unit, formation energy -0.688 eV/atom

CsGeI3
Space group R3m (No. 160), 15 atoms in the conventional cell
Cell: a = 8.270 Å, c = 10.461 Å
Cs ×3 at 0.3333 0.6667 0.5747; neighbours 12 I at 4.14–4.25 Å
Ge ×3 at 0.0000 0.0000 0.3788; neighbours 3 I at 2.75 Å
I ×9 at 0.6695 0.8348 0.2453; neighbours 1 Ge at 2.75 Å, 4 Cs at 4.14–4.25 Å
Volume 206.5 Å³ per formula unit, formation energy -0.931 eV/atom
Same arrangement of atoms: CsSiI3

CsNa3Li12Ge4O16
Space group I4/m (No. 87), 72 atoms in the conventional cell
Cell: a = 11.111 Å, c = 6.442 Å
Cs ×2 at 0.5000 0.5000 0.5000; neighbours 12 O at 2.96–3.72 Å
Na ×4 at 0.5000 0.0000 0.2500; neighbours 8 O at 2.53–2.78 Å
Na ×2 at 0.5000 0.5000 0.0000; neighbours 8 O at 2.78 Å
Li ×8 at 0.5782 0.7841 0.5000; neighbours 4 O at 1.89–2.04 Å
Li ×16 at 0.3981 0.7337 0.2460; neighbours 4 O at 1.90–2.17 Å
Ge ×8 at 0.5806 0.7813 0.0000; neighbours 4 O at 1.74–1.77 Å
O ×8 at 0.3382 0.0680 0.5000; neighbours 1 Ge at 1.77 Å, 3 Li at 1.89–2.00 Å, 2 Na at 2.53 Å
O ×8 at 0.6793 0.9033 0.0000; neighbours 1 Ge at 1.74 Å, 3 Li at 1.90–1.98 Å, 2 Na at 2.78 Å, 1 Cs at 3.72 Å
O ×16 at 0.1936 0.9109 0.2748; neighbours 1 Ge at 1.75 Å, 3 Li at 1.91–2.17 Å, 1 Na at 2.78 Å, 1 Cs at 2.96 Å
Volume 397.6 Å³ per formula unit, formation energy -2.199 eV/atom
Same arrangement of atoms: RbNa3Li12Si4O16, RbNa3Li12Ti4O16

Cs2Li2GeO4
Space group P-1 (No. 2), 18 atoms in the conventional cell
Cell: a = 5.655 Å, b = 5.789 Å, c = 9.288 Å, α = 84.24 °, β = 75.99 °, γ = 87.02 °
Cs ×2 at 0.2138 0.2714 0.9832; neighbours 8 O at 2.88–3.91 Å
Cs ×2 at 0.4779 0.8506 0.7162; neighbours 10 O at 3.00–3.81 Å
Li ×2 at 0.0659 0.8178 0.5616; neighbours 4 O at 1.87–2.22 Å
Li ×2 at 0.6947 0.5864 0.4213; neighbours 4 O at 1.95–2.03 Å
Ge ×2 at 0.8599 0.3180 0.7080; neighbours 4 O at 1.74–1.79 Å
O ×2 at 0.0172 0.5717 0.7119; neighbours 1 Ge at 1.76 Å, 2 Li at 1.87–2.03 Å, 4 Cs at 3.02–3.37 Å
O ×2 at 0.9067 0.8608 0.3973; neighbours 1 Ge at 1.79 Å, 3 Li at 1.94–2.00 Å, 4 Cs at 3.00–3.91 Å
O ×2 at 0.7337 0.2010 0.8881; neighbours 1 Ge at 1.74 Å, 6 Cs at 2.88–3.57 Å
O ×2 at 0.3594 0.6407 0.4019; neighbours 1 Ge at 1.78 Å, 3 Li at 1.95–2.22 Å, 4 Cs at 3.14–3.80 Å
Volume 146.7 Å³ per formula unit, formation energy -2.099 eV/atom